## Relaxed crystal structures (calculated, ±5 kJ/mol per atom)

### PrCo4B
Space group P6/mmm (No. 191), 12 atoms in the conventional cell
Cell: a = 5.104 Å, c = 6.806 Å
Pr ×1 at 0.0000 0.0000 0.5000; neighbours 12 Co at 2.93 Å, 6 B at 2.95 Å, 2 Pr at 3.40 Å
Pr ×1 at 0.0000 0.0000 0.0000; neighbours 18 Co at 2.95–3.23 Å, 2 Pr at 3.40 Å
Co ×6 at 0.0000 0.5000 0.2898; neighbours 2 B at 2.05 Å, 7 Co at 2.46–2.86 Å, 4 Pr at 2.93–3.23 Å
Co ×2 at 0.6667 0.3333 0.0000; neighbours 9 Co at 2.46–2.95 Å, 3 Pr at 2.95 Å
B ×2 at 0.3333 0.6667 0.5000; neighbours 6 Co at 2.05 Å, 3 Pr at 2.95 Å
Volume 76.8 Å³ per formula unit, formation energy -127 kJ/mol

### SnH4N2F2
Space group C2/m (No. 12), 18 atoms in the conventional cell
Cell: a = 10.663 Å, b = 3.254 Å, c = 4.994 Å, β = 106.02 °
Sn ×2 at 0.5000 0.5000 0.0000; neighbours 2 F at 2.00 Å, 4 N at 2.14 Å
H ×4 at 0.1096 0.5000 0.4349; neighbours 1 N at 1.02 Å
H ×4 at 0.2036 0.5000 0.2225; neighbours 1 N at 1.02 Å
N ×4 at 0.1087 0.5000 0.2303; neighbours 2 H at 1.02 Å, 2 Sn at 2.14 Å
F ×4 at 0.3809 0.5000 0.2460; neighbours 1 Sn at 2.00 Å
Volume 83.3 Å³ per formula unit, formation energy -898 kJ/mol

### Ba3Ge4C2
Space group C2/c (No. 15), 36 atoms in the conventional cell
Cell: a = 15.031 Å, b = 8.929 Å, c = 8.727 Å, β = 125.44 °
Ba ×8 at 0.7504 0.5855 0.1954; neighbours 3 C at 2.82–3.13 Å, 8 Ge at 3.37–4.02 Å, 9 Ba at 4.31–4.62 Å
Ba ×4 at 0.0000 0.2501 0.2500; neighbours 4 C at 3.12–3.14 Å, 8 Ge at 3.66–3.73 Å, 8 Ba at 4.31–4.61 Å
Ge ×8 at 0.9317 0.3564 0.5754; neighbours 3 Ge at 2.50–2.66 Å, 6 Ba at 3.38–4.00 Å
Ge ×8 at 0.4313 0.3571 0.2871; neighbours 3 Ge at 2.50–2.66 Å, 6 Ba at 3.37–4.02 Å
C ×8 at 0.7492 0.8131 0.4666; neighbours 1 C at 1.26 Å, 5 Ba at 2.82–3.14 Å
Volume 238.6 Å³ per formula unit, formation energy -399 kJ/mol

### Na4Sr2SiP4
Space group Cc (No. 9), 44 atoms in the conventional cell
Cell: a = 9.218 Å, b = 15.954 Å, c = 7.231 Å, β = 90.69 °
Na ×4 at 0.7082 0.7646 0.6105; neighbours 5 P at 3.04–3.21 Å, 1 Si at 3.18 Å, 4 Na at 3.23–3.59 Å, 4 Sr at 3.70–3.85 Å
Na ×4 at 0.7946 0.0711 0.8109; neighbours 4 P at 2.86–3.07 Å, 3 Sr at 3.35–3.56 Å, 4 Na at 3.50–4.06 Å
Na ×4 at 0.2088 0.0766 0.7755; neighbours 4 P at 2.86–3.04 Å, 3 Na at 3.23–4.06 Å, 3 Sr at 3.40–3.74 Å
Na ×4 at 0.4934 0.3546 0.7874; neighbours 4 P at 2.90–3.07 Å, 5 Na at 3.24–4.06 Å, 2 Sr at 3.37–3.55 Å
Sr ×4 at 0.2902 0.7609 0.6136; neighbours 6 P at 3.02–3.44 Å, 2 Si at 3.20–3.54 Å, 7 Na at 3.35–3.85 Å, 1 Sr at 3.93 Å
Sr ×4 at 0.5049 0.9739 0.6156; neighbours 6 P at 3.03–3.35 Å, 2 Si at 3.20–3.58 Å, 5 Na at 3.38–3.83 Å, 3 Sr at 3.71–3.93 Å
Si ×4 at 0.4954 0.1673 0.4996; neighbours 4 P at 2.27–2.34 Å, 1 Na at 3.18 Å, 4 Sr at 3.20–3.58 Å
P ×4 at 0.5013 0.1628 0.8174; neighbours 1 Si at 2.30 Å, 4 Na at 3.04–3.07 Å, 4 Sr at 3.07–3.44 Å
P ×4 at 0.2938 0.9035 0.8948; neighbours 1 Si at 2.30 Å, 4 Na at 2.89–3.21 Å, 3 Sr at 3.04–3.18 Å
P ×4 at 0.7063 0.9017 0.9086; neighbours 1 Si at 2.34 Å, 4 Na at 2.90–3.07 Å, 3 Sr at 3.03–3.11 Å
P ×4 at 0.5033 0.6977 0.9021; neighbours 1 Si at 2.27 Å, 5 Na at 2.86–3.18 Å, 2 Sr at 3.02–3.11 Å
Volume 265.8 Å³ per formula unit, formation energy -836 kJ/mol

### Sr20V15O49
Space group C2 (No. 5), 168 atoms in the conventional cell
Cell: a = 12.101 Å, b = 27.894 Å, c = 8.557 Å, β = 134.97 °
Sr ×4 at 0.8971 0.0691 0.5909; neighbours 12 O at 2.64–2.85 Å
Sr ×4 at 0.6937 0.0691 0.7957; neighbours 12 O at 2.64–2.85 Å
Sr ×4 at 0.6960 0.2026 0.7993; neighbours 9 O at 2.48–2.76 Å
Sr ×2 at 0.5000 0.0681 0.0000; neighbours 12 O at 2.68–2.78 Å
Sr ×2 at 0.5000 0.1991 0.0000; neighbours 9 O at 2.51–2.72 Å
Sr ×4 at 0.3968 0.2976 0.5871; neighbours 9 O at 2.48–2.80 Å
Sr ×4 at 0.3967 0.4315 0.5884; neighbours 11 O at 2.62–2.74 Å
Sr ×4 at 0.1901 0.2975 0.7935; neighbours 9 O at 2.48–2.81 Å
Sr ×4 at 0.1034 0.2025 0.4076; neighbours 9 O at 2.48–2.76 Å
Sr ×4 at 0.8085 0.4315 0.2055; neighbours 11 O at 2.62–2.73 Å
Sr ×2 at 0.0000 0.4320 0.0000; neighbours 12 O at 2.68–2.74 Å
Sr ×2 at 0.0000 0.2987 0.0000; neighbours 9 O at 2.44–2.77 Å
V ×2 at 0.0000 0.0080 0.0000; neighbours 5 O at 1.71–1.87 Å
V ×4 at 0.6032 0.1382 0.4041; neighbours 6 O at 1.89–1.97 Å
V ×4 at 0.0995 0.4998 0.3991; neighbours 6 O at 1.90–2.00 Å
V ×4 at 0.8004 0.1380 0.1976; neighbours 6 O at 1.89–1.97 Å
V ×4 at 0.2996 0.4997 0.1999; neighbours 6 O at 1.90–2.01 Å
V ×2 at 0.5000 0.3509 0.0000; neighbours 5 O at 1.73–1.88 Å
V ×4 at 0.2990 0.3623 0.1960; neighbours 6 O at 1.87–1.98 Å
V ×4 at 0.1030 0.3623 0.4020; neighbours 6 O at 1.87–1.98 Å
V ×2 at 0.0000 0.1438 0.0000; neighbours 6 O at 1.88–2.08 Å
O ×4 at 0.3077 0.4958 0.7116; neighbours 2 V at 1.87–2.00 Å, 4 Sr at 2.66–2.83 Å
O ×2 at 0.5000 0.4995 0.5000; neighbours 2 V at 1.92 Å, 4 Sr at 2.66–2.70 Å
O ×2 at 0.0000 0.4995 0.5000; neighbours 2 V at 1.91 Å, 4 Sr at 2.66–2.70 Å
O ×4 at 0.6059 0.0683 0.4117; neighbours 2 V at 1.91–1.95 Å, 4 Sr at 2.64–2.77 Å
O ×4 at 0.6992 0.1366 0.3004; neighbours 2 V at 1.90–1.95 Å, 4 Sr at 2.59–2.70 Å
O ×4 at 0.8064 0.0680 0.1993; neighbours 2 V at 1.91–1.95 Å, 4 Sr at 2.64–2.78 Å
O ×4 at 0.7003 0.0011 0.3003; neighbours 2 V at 1.91 Å, 4 Sr at 2.66–2.72 Å
O ×4 at 0.4044 0.4950 0.0957; neighbours 2 V at 1.86–2.01 Å, 4 Sr at 2.65–2.85 Å
O ×4 at 0.6021 0.1365 0.9021; neighbours 2 V at 1.89–1.96 Å, 4 Sr at 2.60–2.71 Å
O ×4 at 0.5957 0.3658 0.9034; neighbours 2 V at 1.88–1.97 Å, 4 Sr at 2.69–2.75 Å
O ×4 at 0.6941 0.2915 0.7984; neighbours 1 V at 1.98 Å, 5 Sr at 2.48–2.77 Å
O ×4 at 0.8006 0.1396 0.7015; neighbours 2 V at 1.89–1.91 Å, 4 Sr at 2.61–2.77 Å
O ×4 at 0.6003 0.0011 0.8996; neighbours 2 V at 1.91 Å, 4 Sr at 2.66–2.72 Å
O ×2 at 0.5000 0.2890 0.0000; neighbours 1 V at 1.73 Å, 5 Sr at 2.51–2.81 Å
O ×4 at 0.3077 0.3657 0.7120; neighbours 2 V at 1.88–1.97 Å, 4 Sr at 2.69–2.75 Å
O ×4 at 0.0971 0.1388 0.9013; neighbours 2 V at 1.88–1.93 Å, 4 Sr at 2.63–2.76 Å
O ×2 at 0.5000 0.3632 0.5000; neighbours 2 V at 1.93 Å, 4 Sr at 2.60–2.67 Å
O ×4 at 0.4026 0.2089 0.6049; neighbours 1 V at 1.97 Å, 5 Sr at 2.48–2.75 Å
O ×2 at 0.5000 0.1378 0.5000; neighbours 2 V at 1.92 Å, 4 Sr at 2.62–2.68 Å
O ×4 at 0.2003 0.2087 0.8000; neighbours 1 V at 1.97 Å, 5 Sr at 2.48–2.73 Å
O ×4 at 0.8954 0.2914 0.5895; neighbours 1 V at 1.98 Å, 5 Sr at 2.48–2.77 Å
O ×2 at 0.0000 0.3631 0.5000; neighbours 2 V at 1.93 Å, 4 Sr at 2.60–2.67 Å
O ×4 at 0.0982 0.4316 0.3956; neighbours 2 V at 1.90–1.93 Å, 4 Sr at 2.62–2.73 Å
O ×2 at 0.0000 0.1375 0.5000; neighbours 2 V at 1.92 Å, 4 Sr at 2.62–2.68 Å
O ×4 at 0.1986 0.3616 0.3012; neighbours 2 V at 1.87–1.96 Å, 4 Sr at 2.58–2.74 Å
O ×4 at 0.2972 0.4316 0.1992; neighbours 2 V at 1.90–1.94 Å, 4 Sr at 2.62–2.74 Å
O ×4 at 0.1024 0.3616 0.9038; neighbours 2 V at 1.87–1.96 Å, 4 Sr at 2.57–2.74 Å
O ×2 at 0.0000 0.0693 0.0000; neighbours 2 V at 1.71–2.08 Å, 4 Sr at 2.76 Å
O ×2 at 0.0000 0.2111 0.0000; neighbours 1 V at 1.88 Å, 5 Sr at 2.44–2.76 Å
Volume 1021.8 Å³ per formula unit, formation energy -24358 kJ/mol

### Pr3B2N4
Space group Immm (No. 71), 18 atoms in the conventional cell
Cell: a = 3.513 Å, b = 6.291 Å, c = 10.743 Å
Pr ×4 at 0.0000 0.0000 0.2008; neighbours 6 N at 2.46–2.54 Å
Pr ×2 at 0.0000 0.5000 0.0000; neighbours 8 N at 2.66 Å
B ×4 at 0.0000 0.3574 0.5000; neighbours 2 N at 1.47 Å, 1 B at 1.79 Å
N ×8 at 0.5000 0.7425 0.1195; neighbours 1 B at 1.47 Å, 5 Pr at 2.46–2.66 Å
Volume 118.7 Å³ per formula unit, formation energy -1257 kJ/mol

### Rb3P2TeO14
Space group Pc (No. 7), 40 atoms in the conventional cell
Cell: a = 8.275 Å, b = 6.482 Å, c = 12.145 Å, β = 101.52 °
Rb ×2 at 0.4950 0.2470 0.5155; neighbours 10 O at 2.85–3.45 Å
Rb ×2 at 0.8183 0.2013 0.1634; neighbours 12 O at 2.85–3.67 Å
Rb ×2 at 0.2057 0.7668 0.3307; neighbours 10 O at 2.74–3.66 Å
Te ×2 at 0.9978 0.3008 0.4728; neighbours 6 O at 1.79–1.99 Å
P ×2 at 0.3271 0.2475 0.1603; neighbours 4 O at 1.47–1.66 Å
P ×2 at 0.6814 0.8061 0.3545; neighbours 4 O at 1.47–1.65 Å
O ×2 at 0.8381 0.9319 0.4314; neighbours 1 O at 1.48 Å, 1 P at 1.65 Å, 3 Rb at 2.98–3.67 Å
O ×2 at 0.1607 0.3232 0.0694; neighbours 1 O at 1.46 Å, 1 P at 1.66 Å, 2 Rb at 3.05–3.35 Å
O ×2 at 0.7921 0.1497 0.4080; neighbours 1 O at 1.48 Å, 1 Te at 1.99 Å, 2 Rb at 3.04–3.07 Å
O ×2 at 0.1935 0.5268 0.0267; neighbours 1 O at 1.46 Å, 1 Te at 1.97 Å, 2 Rb at 2.92–3.07 Å
O ×2 at 0.1218 0.1666 0.3911; neighbours 1 Te at 1.79 Å, 3 Rb at 2.82–3.35 Å
O ×2 at 0.8914 0.6099 0.0926; neighbours 1 Te at 1.93 Å, 3 Rb at 2.89–3.63 Å
O ×2 at 0.9953 0.1828 0.6186; neighbours 1 Te at 1.93 Å, 2 Rb at 2.82–2.99 Å
O ×2 at 0.8988 0.4810 0.8669; neighbours 1 O at 1.48 Å, 1 Te at 1.98 Å, 2 Rb at 3.11–3.18 Å
O ×2 at 0.3409 0.3740 0.2685; neighbours 1 P at 1.53 Å, 2 Rb at 2.94–3.13 Å
O ×2 at 0.6848 0.8315 0.2348; neighbours 1 P at 1.47 Å, 2 Rb at 2.85 Å
O ×2 at 0.5355 0.8394 0.4048; neighbours 1 P at 1.47 Å, 3 Rb at 2.74–3.53 Å
O ×2 at 0.4783 0.3331 0.1229; neighbours 1 P at 1.52 Å, 2 Rb at 2.89–3.03 Å
O ×2 at 0.2977 0.0236 0.1629; neighbours 1 P at 1.47 Å, 2 Rb at 2.85–3.18 Å
O ×2 at 0.7457 0.5782 0.4040; neighbours 1 O at 1.48 Å, 1 P at 1.64 Å, 2 Rb at 3.40–3.45 Å
Volume 319.2 Å³ per formula unit, formation energy -2624 kJ/mol

### CuCrV4O12
Space group C2 (No. 5), 36 atoms in the conventional cell
Cell: a = 9.831 Å, b = 8.760 Å, c = 5.827 Å, β = 110.17 °
V ×4 at 0.8031 0.4103 0.5193; neighbours 4 O at 1.67–1.76 Å
V ×4 at 0.7916 0.5914 0.0000; neighbours 4 O at 1.63–1.79 Å
Cr ×2 at 0.0000 0.0791 0.5000; neighbours 6 O at 1.95–1.99 Å
Cu ×2 at 0.0000 0.9103 0.0000; neighbours 6 O at 2.01–2.40 Å
O ×4 at 0.6216 0.4143 0.4357; neighbours 1 V at 1.68 Å, 1 Cr at 1.99 Å, 1 Cu at 2.40 Å
O ×4 at 0.8640 0.2308 0.5360; neighbours 1 V at 1.67 Å, 1 Cr at 1.95 Å
O ×4 at 0.6081 0.5761 0.8573; neighbours 1 V at 1.71 Å, 1 Cr at 1.98 Å, 1 Cu at 2.13 Å
O ×4 at 0.8526 0.5156 0.3038; neighbours 2 V at 1.76–1.79 Å
O ×4 at 0.8727 0.4967 0.8081; neighbours 2 V at 1.75–1.79 Å
O ×4 at 0.8405 0.7701 0.0132; neighbours 1 V at 1.63 Å, 1 Cu at 2.01 Å
Volume 235.5 Å³ per formula unit, formation energy -3763 kJ/mol